## Relaxed crystal structures (calculated, machine-learned potential, ±0.05 eV per atom)

### Mg6TiCo
Space group Pm (No. 6), 8 atoms in the conventional cell
Cell: a = 5.756 Å, b = 4.683 Å, c = 5.952 Å, β = 104.59 °
Mg ×1 at 0.6591 0.5000 0.9528; neighbours 2 Ti at 2.94–3.08 Å, 10 Mg at 2.94–3.44 Å, 1 Co at 3.00 Å
Mg ×1 at 0.1308 0.5000 0.6948; neighbours 2 Co at 2.85–3.12 Å, 10 Mg at 2.89–3.44 Å, 2 Ti at 3.18–3.39 Å
Mg ×1 at 0.8872 0.0000 0.2816; neighbours 9 Mg at 2.82–3.43 Å, 2 Co at 2.92 Å, 2 Ti at 3.17 Å
Mg ×1 at 0.3498 0.0000 0.0854; neighbours 2 Co at 2.77 Å, 9 Mg at 2.84–3.32 Å, 2 Ti at 3.15 Å
Mg ×1 at 0.3605 0.0000 0.5649; neighbours 9 Mg at 2.82–3.43 Å, 2 Ti at 2.89 Å, 2 Co at 3.09 Å
Mg ×1 at 0.8598 0.0000 0.7708; neighbours 9 Mg at 2.83–3.40 Å, 2 Ti at 3.27 Å
Ti ×1 at 0.5799 0.5000 0.4211; neighbours 1 Co at 2.33 Å, 12 Mg at 2.89–3.39 Å
Co ×1 at 0.1730 0.5000 0.2285; neighbours 1 Ti at 2.33 Å, 9 Mg at 2.77–3.12 Å
Volume 155.3 Å³ per formula unit, formation energy 1.07 eV per formula unit

### Pd7Se4
Space group P2_12_12 (No. 18), 22 atoms in the conventional cell
Cell: a = 6.893 Å, b = 10.147 Å, c = 5.310 Å
Pd ×4 at 0.3708 0.1325 0.1629; neighbours 2 Se at 2.39 Å
Pd ×2 at 0.5000 0.5000 0.8261; neighbours 4 Se at 2.55–2.66 Å
Pd ×4 at 0.4161 0.7256 0.5048; neighbours 4 Se at 2.43–2.84 Å
Pd ×4 at 0.3135 0.9156 0.8501; neighbours 4 Se at 2.42–3.20 Å
Se ×2 at 0.5000 0.0000 0.4982; neighbours 6 Pd at 2.40–2.84 Å
Se ×2 at 0.0000 0.0000 0.6730; neighbours 6 Pd at 2.51–2.66 Å
Se ×4 at 0.1768 0.7796 0.1841; neighbours 6 Pd at 2.39–3.20 Å
Volume 185.7 Å³ per formula unit, formation energy -3.37 eV per formula unit